## Sr2NdSbO6 polymorphs (calculated, machine-learned potential, ±7 meV/atom)

1) Pn-3, 146.4 Å³ per formula unit, energy above the lowest 0 meV/atom; a = 8.366 Å; origin choice 2
   Sr (0.250, 0.250, 0.250): 12 O at 2.96 Å
   Sr (0.750, 0.750, 0.250): 8 O at 2.54–3.03 Å
   Nd (0.500, 0.500, 0.500): 6 O at 2.29 Å
   Sb (0.000, 0.000, 0.000): 6 O at 1.98 Å
   O (0.967, 0.039, 0.231): 1 Sb at 1.98 Å, 1 Nd at 2.29 Å, 3 Sr at 2.54–3.03 Å

2) Fm-3m, 149.4 Å³ per formula unit, energy above the lowest 53 meV/atom; a = 8.422 Å
   Sr (0.250, 0.250, 0.250): 12 O at 2.98 Å
   Nd (0.500, 0.500, 0.000): 6 O at 2.25 Å
   Sb (0.000, 0.000, 0.500): 6 O at 1.96 Å
   O (0.767, 0.000, 0.500): 1 Sb at 1.96 Å, 1 Nd at 2.25 Å, 4 Sr at 2.98 Å

## Sr2NiClO3 polymorphs

a) Imma, 105.4 Å³ per formula unit, relative energy 0 meV/atom; a = 5.446 Å, b = 5.448 Å, c = 28.409 Å
   Sr: 4 to 9 O at 2.38–2.75 Å, 0 to 5 Cl at 2.94–3.35 Å
   Ni: 5 O at 1.84–2.01 Å
   Cl: 5 Sr at 2.94–3.35 Å
   O: 1 to 2 Ni at 1.84–2.01 Å, 4 to 5 Sr at 2.38–2.75 Å

b) P4mm, 105.1 Å³ per formula unit, relative energy 0 meV/atom; a = 5.420 Å, c = 14.310 Å
   Sr: 4 to 9 O at 2.40–2.73 Å, 0 to 5 Cl at 2.93–3.40 Å
   Ni: 5 O at 1.83–1.99 Å
   Cl: 5 Sr at 2.93–3.40 Å
   O: 1 to 2 Ni at 1.83–1.99 Å, 4 to 5 Sr at 2.40–2.73 Å

c) P4/nmm, 104.8 Å³ per formula unit, relative energy 0 meV/atom; a = 3.819 Å, c = 14.373 Å
   Sr: 4 to 9 O at 2.45–2.72 Å, 0 to 5 Cl at 2.94–3.36 Å
   Ni: 5 O at 1.90–1.93 Å
   Cl: 5 Sr at 2.94–3.36 Å
   O: 1 to 2 Ni at 1.90–1.93 Å, 4 to 5 Sr at 2.45–2.72 Å

## Sr2NiIrO6 polymorphs

1) I4/m, 119.5 Å³ per formula unit, energy above the lowest 0 meV/atom; a = 5.488 Å, c = 7.933 Å
   Sr (0.500, 0.000, 0.250): 12 O at 2.57–3.00 Å
   Ni (0.000, 0.000, 0.000): 6 O at 2.01–2.04 Å
   Ir (0.500, 0.500, 0.000): 6 O at 1.92 Å
   O (0.000, 0.000, 0.257): 1 Ir at 1.93 Å, 1 Ni at 2.04 Å, 4 Sr at 2.74 Å
   O (0.797, 0.716, 0.500): 1 Ir at 1.92 Å, 1 Ni at 2.01 Å, 4 Sr at 2.57–3.00 Å
2) Fm-3m, 119.6 Å³ per formula unit, energy above the lowest 9 meV/atom; a = 7.821 Å
   Sr (0.250, 0.750, 0.250): 12 O at 2.77 Å
   Ni (0.000, 0.000, 0.000): 6 O at 2.00 Å
   Ir (0.000, 0.000, 0.500): 6 O at 1.91 Å
   O (0.000, 0.500, 0.244): 1 Ir at 1.91 Å, 1 Ni at 2.00 Å, 4 Sr at 2.77 Å